## Relaxed crystal structures (calculated, ±5 kJ/mol per atom)

HoErPd2
Space group Fm-3m (No. 225), 16 atoms in the conventional cell
Cell: a = 6.881 Å
Ho ×4 at 0.5000 0.5000 0.5000; neighbours 8 Pd at 2.98 Å, 6 Er at 3.44 Å
Er ×4 at 0.0000 0.0000 0.0000; neighbours 8 Pd at 2.98 Å, 6 Ho at 3.44 Å
Pd ×8 at 0.2500 0.2500 0.7500; neighbours 4 Ho at 2.98 Å, 4 Er at 2.98 Å, 6 Pd at 3.44 Å
Volume 81.5 Å³ per formula unit, formation energy -363 kJ/mol
Same arrangement of atoms: Rh2NiGe, ScRh2Sn, MgScAu2, Rh2CuGe

LiFeP4O12
Space group C2/c (No. 15), 72 atoms in the conventional cell
Cell: a = 13.942 Å, b = 7.668 Å, c = 9.675 Å, β = 112.23 °
Li ×4 at 0.5000 0.5000 0.5000; neighbours 4 O at 2.04–2.16 Å
Fe ×4 at 0.5000 0.8941 0.2500; neighbours 6 O at 1.95–2.02 Å
P ×8 at 0.8456 0.4569 0.9055; neighbours 4 O at 1.48–1.59 Å
P ×8 at 0.8393 0.8291 0.8447; neighbours 4 O at 1.47–1.59 Å
O ×8 at 0.9425 0.7998 0.8322; neighbours 1 P at 1.51 Å, 1 Fe at 1.99 Å, 1 Li at 2.16 Å
O ×8 at 0.8789 0.3999 0.0630; neighbours 1 P at 1.48 Å, 1 Fe at 1.95 Å
O ×8 at 0.7450 0.3498 0.8182; neighbours 2 P at 1.57 Å
O ×8 at 0.8029 0.6509 0.8932; neighbours 2 P at 1.59 Å
O ×8 at 0.5776 0.0593 0.1673; neighbours 1 P at 1.49 Å, 1 Fe at 2.02 Å
O ×8 at 0.6555 0.4744 0.5534; neighbours 1 P at 1.47 Å, 1 Li at 2.04 Å
Volume 239.4 Å³ per formula unit, formation energy -4060 kJ/mol

TbCo9Si4
Space group I4/mcm (No. 140), 56 atoms in the conventional cell
Cell: a = 7.683 Å, c = 11.444 Å
Tb ×4 at 0.0000 0.0000 0.2500; neighbours 16 Co at 3.11–3.28 Å, 8 Si at 3.21 Å
Co ×16 at 0.9296 0.8020 0.5000; neighbours 7 Co at 2.28–3.23 Å, 4 Si at 2.46–2.53 Å, 2 Tb at 3.28 Å
Co ×16 at 0.1310 0.6310 0.1805; neighbours 4 Si at 2.28–2.41 Å, 7 Co at 2.49–3.04 Å, 2 Tb at 3.11 Å
Co ×4 at 0.0000 0.5000 0.5000; neighbours 4 Si at 2.30 Å, 8 Co at 2.38–2.51 Å
Si ×16 at 0.1680 0.6680 0.3773; neighbours 9 Co at 2.28–2.53 Å, 2 Tb at 3.21 Å
Volume 168.9 Å³ per formula unit, formation energy -598 kJ/mol
Same arrangement of atoms: CeCo9Si4, YCo9Si4, CeFe9Si4, NdCo9Si4

## Relaxed crystal structure (±0.03 eV per atom)

MgV3O4F4
Space group Pm (No. 6), 12 atoms in the conventional cell
Cell: a = 4.753 Å, b = 3.029 Å, c = 9.424 Å, β = 90.80 °
Mg ×1 at 0.4626 0.0000 0.0984; neighbours 6 F at 1.86–2.11 Å
V ×1 at 0.0515 0.0000 0.8411; neighbours 3 O at 1.85–1.91 Å, 3 F at 1.94–2.28 Å
V ×1 at 0.3805 0.0000 0.3984; neighbours 3 O at 1.73–1.86 Å, 3 F at 1.89–2.27 Å, 2 V at 2.84 Å
V ×1 at 0.5486 0.5000 0.6404; neighbours 6 O at 1.89–2.11 Å, 2 V at 2.84 Å
O ×1 at 0.2394 0.5000 0.4875; neighbours 3 V at 1.86–2.04 Å
O ×1 at 0.3833 0.0000 0.7405; neighbours 3 V at 1.85–1.95 Å
O ×1 at 0.6841 0.0000 0.5009; neighbours 3 V at 1.73–2.11 Å
O ×1 at 0.8805 0.5000 0.7525; neighbours 3 V at 1.89–1.91 Å
F ×1 at 0.1552 0.0000 0.2321; neighbours 1 V at 1.89 Å, 1 Mg at 1.94 Å
F ×1 at 0.2805 0.5000 0.9823; neighbours 2 Mg at 2.05 Å, 2 V at 2.28 Å
F ×1 at 0.5642 0.5000 0.2456; neighbours 2 Mg at 2.11 Å, 2 V at 2.27 Å
F ×1 at 0.8015 0.0000 0.0021; neighbours 1 Mg at 1.86 Å, 1 V at 1.94 Å
Volume 135.7 Å³ per formula unit, formation energy -33.86 eV per formula unit